Crystal structures (calculated, machine-learned potential, ±0.05 eV per atom)

Cr11Ge8
Space group Pnma (No. 62), 76 atoms in the conventional cell
Cell: a = 13.128 Å, b = 4.910 Å, c = 15.758 Å
Cr ×8 at 0.0605 0.4934 0.8784
Cr ×4 at 0.2511 0.7500 0.4690
Cr ×4 at 0.3648 0.7500 0.6579
Cr ×4 at 0.5659 0.2500 0.8081
Cr ×4 at 0.8071 0.2500 0.2513
Cr ×4 at 0.3686 0.2500 0.5420
Cr ×4 at 0.8811 0.7500 0.5083
Cr ×4 at 0.4583 0.2500 0.0924
Cr ×8 at 0.3639 0.9911 0.8253
Ge ×4 at 0.2043 0.2500 0.8005
Ge ×4 at 0.9907 0.2500 0.2552
Ge ×4 at 0.0507 0.7500 0.4378
Ge ×4 at 0.0560 0.2500 0.0177
Ge ×8 at 0.7877 0.5030 0.3878
Ge ×4 at 0.5871 0.7500 0.3044
Ge ×4 at 0.7758 0.2500 0.0949
Volume 253.9 Å³ per formula unit, formation energy -0.54 eV per formula unit

Cr5Ge3
Space group I4/mcm (No. 140), 32 atoms in the conventional cell
Cell: a = 9.352 Å, c = 4.755 Å
Cr ×16 at 0.4218 0.2694 0.5000
Cr ×4 at 0.5000 0.0000 0.2500
Ge ×8 at 0.3348 0.1652 0.0000
Ge ×4 at 0.5000 0.5000 0.2500
Volume 104.0 Å³ per formula unit, formation energy -0.25 eV per formula unit
Same arrangement of atoms: Ti5Ga3, Nd5Tl3, Mo5Ge3, La5Tl3

HoCrGeO5
Space group Pbam (No. 55), 32 atoms in the conventional cell
Cell: a = 7.318 Å, b = 8.380 Å, c = 5.666 Å
Ho ×4 at 0.3561 0.3264 0.5000
Cr ×4 at 0.0000 0.5000 0.2485
Ge ×4 at 0.1145 0.1440 0.0000
O ×8 at 0.1062 0.2827 0.2487
O ×4 at 0.3390 0.0769 0.0000
O ×4 at 0.3297 0.0557 0.5000
O ×4 at 0.0000 0.0000 0.2126
Volume 86.9 Å³ per formula unit, formation energy -22.36 eV per formula unit

LaCrGe3
Space group P6_3/mmc (No. 194), 10 atoms in the conventional cell
Cell: a = 6.150 Å, c = 5.743 Å
La ×2 at 0.6667 0.3333 0.2500
Cr ×2 at 0.0000 0.0000 0.0000
Ge ×6 at 0.8070 0.6141 0.7500
Volume 94.0 Å³ per formula unit, formation energy -2.43 eV per formula unit
Same arrangement of atoms: SmCrGe3, PrTiGe3, LaTiGe3, CeTiGe3


Crystal structures (±0.05 eV/atom)

La6CrGe2S14
Space group P1 (No. 1), 23 atoms in the conventional cell
Cell: a = 5.769 Å, b = 10.223 Å, c = 10.333 Å, α = 119.34 °, β = 90.38 °, γ = 90.06 °
La ×1 at 0.2425 0.6891 0.7928; neighbours 8 S at 2.84–3.21 Å
La ×1 at 0.2442 0.2114 0.8977; neighbours 8 S at 2.85–3.21 Å
La ×1 at 0.2472 0.0991 0.3046; neighbours 8 S at 2.86–3.11 Å
La ×1 at 0.7512 0.9785 0.5404; neighbours 8 S at 2.85–3.09 Å
La ×1 at 0.7536 0.4563 0.4368; neighbours 8 S at 2.84–3.07 Å
La ×1 at 0.7481 0.5660 0.0285; neighbours 8 S at 2.88–3.08 Å
Cr ×1 at 0.4858 0.3330 0.6658; neighbours 6 S at 2.51–2.78 Å
Ge ×1 at 0.8254 0.0028 0.9996; neighbours 4 S at 2.17–2.22 Å
Ge ×1 at 0.3341 0.6646 0.3341; neighbours 4 S at 2.17–2.22 Å
S ×1 at 0.7172 0.5703 0.7525; neighbours 1 Cr at 2.51 Å, 4 La at 2.88–3.21 Å
S ×1 at 0.7175 0.2499 0.8198; neighbours 1 Cr at 2.52 Å, 4 La at 2.87–3.21 Å
S ×1 at 0.7342 0.1656 0.4076; neighbours 1 Cr at 2.77 Å, 4 La at 2.84–3.11 Å
S ×1 at 0.2552 0.0959 0.5835; neighbours 1 Cr at 2.52 Å, 4 La at 2.86–3.09 Å
S ×1 at 0.2541 0.4139 0.5112; neighbours 1 Cr at 2.51 Å, 4 La at 2.86–3.07 Å
S ×1 at 0.2375 0.5026 0.9254; neighbours 1 Cr at 2.78 Å, 4 La at 2.84–3.08 Å
S ×1 at 0.4498 0.9994 0.9971; neighbours 1 Ge at 2.17 Å, 3 La at 3.05 Å
S ×1 at 0.9577 0.6676 0.3367; neighbours 1 Ge at 2.17 Å, 3 La at 3.05–3.07 Å
S ×1 at 0.9756 0.8518 0.0749; neighbours 1 Ge at 2.22 Å, 3 La at 2.92–3.02 Å
S ×1 at 0.9729 0.9228 0.7749; neighbours 1 Ge at 2.22 Å, 3 La at 2.93–3.02 Å
S ×1 at 0.9756 0.2294 0.1435; neighbours 1 Ge at 2.22 Å, 3 La at 2.91–3.06 Å
S ×1 at 0.4812 0.8138 0.2561; neighbours 1 Ge at 2.22 Å, 3 La at 2.92–3.03 Å
S ×1 at 0.4821 0.7451 0.5592; neighbours 1 Ge at 2.22 Å, 3 La at 2.93–3.08 Å
S ×1 at 0.4798 0.4378 0.1907; neighbours 1 Ge at 2.22 Å, 3 La at 2.91–3.07 Å
Volume 531.1 Å³ per formula unit, formation energy -1.873 eV/atom

LiCrGe2O6
Space group P2_1/c (No. 14), 40 atoms in the conventional cell
Cell: a = 9.483 Å, b = 8.691 Å, c = 5.323 Å, β = 103.09 °
Li ×4 at 0.2437 0.9897 0.9619; neighbours 6 O at 2.02–2.36 Å
Cr ×4 at 0.2487 0.1598 0.4602; neighbours 6 O at 1.91–2.05 Å
Ge ×4 at 0.4526 0.8443 0.7293; neighbours 4 O at 1.71–1.76 Å
Ge ×4 at 0.9452 0.3413 0.1753; neighbours 4 O at 1.71–1.76 Å
O ×4 at 0.6423 0.8331 0.8176; neighbours 1 Ge at 1.76 Å, 2 Cr at 1.99–2.05 Å, 1 Li at 2.08 Å
O ×4 at 0.3860 0.0264 0.6708; neighbours 1 Ge at 1.71 Å, 1 Cr at 1.91 Å, 1 Li at 2.30 Å
O ×4 at 0.3814 0.7917 0.9939; neighbours 2 Ge at 1.74 Å, 1 Li at 2.14 Å
O ×4 at 0.1359 0.3322 0.2404; neighbours 1 Ge at 1.76 Å, 2 Cr at 2.02–2.05 Å, 1 Li at 2.07 Å
O ×4 at 0.8679 0.5061 0.2577; neighbours 1 Ge at 1.71 Å, 1 Cr at 1.94 Å, 1 Li at 2.02 Å
O ×4 at 0.8870 0.1869 0.3410; neighbours 2 Ge at 1.76 Å, 1 Li at 2.36 Å
Volume 106.8 Å³ per formula unit, formation energy -2.168 eV/atom

MgCrGe2O6
Space group P2_1/c (No. 14), 40 atoms in the conventional cell
Cell: a = 9.744 Å, b = 9.175 Å, c = 5.345 Å, β = 103.69 °
Mg ×4 at 0.7415 0.5117 0.9502; neighbours 6 O at 1.96–2.31 Å
Cr ×4 at 0.7457 0.3440 0.4600; neighbours 6 O at 2.02–2.38 Å
Ge ×4 at 0.5529 0.6659 0.3236; neighbours 4 O at 1.69–1.80 Å
Ge ×4 at 0.9538 0.6536 0.7409; neighbours 4 O at 1.71–1.79 Å
O ×4 at 0.8880 0.7106 0.0101; neighbours 2 Ge at 1.76–1.79 Å, 1 Mg at 2.29 Å
O ×4 at 0.6053 0.6757 0.6693; neighbours 2 Ge at 1.80 Å, 1 Mg at 2.31 Å
O ×4 at 0.8640 0.0082 0.1963; neighbours 1 Ge at 1.71 Å, 1 Mg at 2.02 Å, 1 Cr at 2.02 Å
O ×4 at 0.6318 0.9758 0.7120; neighbours 1 Ge at 1.69 Å, 1 Mg at 1.96 Å, 1 Cr at 2.24 Å
O ×4 at 0.3676 0.6665 0.2517; neighbours 1 Ge at 1.75 Å, 2 Cr at 2.10–2.14 Å, 1 Mg at 2.10 Å
O ×4 at 0.1351 0.6411 0.8073; neighbours 1 Ge at 1.72 Å, 2 Cr at 2.05–2.38 Å, 1 Mg at 2.09 Å
Volume 116.1 Å³ per formula unit, formation energy -2.196 eV/atom

Mg3Cr2Ge3O12
Space group Ia-3d (No. 230), 160 atoms in the conventional cell
Cell: a = 11.833 Å
Mg ×24 at 0.1250 0.5000 0.7500; neighbours 8 O at 2.24–2.34 Å
Cr ×16 at 0.7500 0.7500 0.7500; neighbours 6 O at 1.96 Å
Ge ×24 at 0.7500 0.1250 0.0000; neighbours 4 O at 1.75 Å
O ×96 at 0.0963 0.6940 0.7218; neighbours 1 Ge at 1.75 Å, 1 Cr at 1.96 Å, 2 Mg at 2.24–2.34 Å
Volume 207.1 Å³ per formula unit, formation energy -2.429 eV/atom
Same arrangement of atoms: Na3Li3Rh2F12, Ca3Al2Si3O12, Mg3Fe2Si3O12, Nd3Tm2Ga3O12

MgCrGe2O6
Space group C2/c (No. 15), 40 atoms in the conventional cell
Cell: a = 9.648 Å, b = 8.840 Å, c = 5.219 Å, β = 97.44 °
Mg ×4 at 0.5000 0.7700 0.7500; neighbours 6 O at 2.06–2.17 Å
Cr ×4 at 0.5000 0.5877 0.2500; neighbours 6 O at 2.04–2.31 Å
Ge ×8 at 0.6954 0.0945 0.7782; neighbours 4 O at 1.71–1.81 Å
O ×8 at 0.6365 0.9299 0.5906; neighbours 2 Ge at 1.80 Å, 1 Mg at 2.17 Å
O ×8 at 0.6135 0.7570 0.1127; neighbours 1 Ge at 1.71 Å, 1 Cr at 2.04 Å, 1 Mg at 2.06 Å
O ×8 at 0.8755 0.0926 0.8401; neighbours 1 Ge at 1.73 Å, 1 Mg at 2.07 Å, 2 Cr at 2.09–2.31 Å
Volume 110.3 Å³ per formula unit, formation energy -2.209 eV/atom

MgCr2Ge4O12
Space group C2 (No. 5), 38 atoms in the conventional cell
Cell: a = 10.173 Å, b = 8.651 Å, c = 5.410 Å, β = 112.22 °
Mg ×2 at 0.5000 0.7994 0.0000; neighbours 6 O at 2.12–2.14 Å
Cr ×2 at 0.5000 0.4341 0.0000; neighbours 6 O at 1.92–2.10 Å
Cr ×2 at 0.5000 0.6090 0.5000; neighbours 6 O at 1.94–2.02 Å
Ge ×4 at 0.2958 0.1205 0.0154; neighbours 4 O at 1.71–1.78 Å
Ge ×4 at 0.7134 0.9270 0.5037; neighbours 4 O at 1.73–1.80 Å
O ×4 at 0.3625 0.0536 0.3396; neighbours 2 Ge at 1.72 Å
O ×4 at 0.6434 0.9861 0.1594; neighbours 2 Ge at 1.75–1.80 Å, 1 Mg at 2.13 Å
O ×4 at 0.3799 0.7558 0.5859; neighbours 1 Ge at 1.73 Å, 1 Cr at 1.94 Å, 1 Mg at 2.14 Å
O ×4 at 0.6574 0.3060 0.0210; neighbours 1 Ge at 1.71 Å, 1 Cr at 1.92 Å
O ×4 at 0.1076 0.1152 0.8990; neighbours 1 Ge at 1.78 Å, 2 Cr at 2.02–2.10 Å, 1 Mg at 2.12 Å
O ×4 at 0.8967 0.9445 0.6068; neighbours 1 Ge at 1.74 Å, 2 Cr at 1.98 Å
Volume 220.4 Å³ per formula unit, formation energy -2.174 eV/atom

Cr3GeN
Space group P-42_1m (No. 113), 10 atoms in the conventional cell
Cell: a = 5.323 Å, c = 4.005 Å
Cr ×4 at 0.2064 0.7064 0.4259; neighbours 2 N at 1.93 Å, 3 Ge at 2.47–2.67 Å, 2 Cr at 2.56 Å
Cr ×2 at 0.5000 0.5000 0.0000; neighbours 2 N at 2.00 Å, 4 Cr at 2.56 Å, 4 Ge at 2.67 Å
Ge ×2 at 0.0000 0.5000 0.9471; neighbours 10 Cr at 2.47–2.67 Å
N ×2 at 0.0000 0.0000 0.5000; neighbours 6 Cr at 1.93–2.00 Å
Volume 56.7 Å³ per formula unit, formation energy -0.284 eV/atom

Cr5Ge2N6
Space group C2/c (No. 15), 52 atoms in the conventional cell
Cell: a = 10.495 Å, b = 5.564 Å, c = 10.517 Å, β = 110.95 °
Cr ×8 at 0.0204 0.8289 0.9214; neighbours 4 N at 1.90–1.98 Å, 1 Ge at 2.64 Å
Cr ×8 at 0.2299 0.0578 0.6818; neighbours 4 N at 1.93–2.00 Å, 3 Ge at 2.66–2.74 Å
Cr ×4 at 0.0000 0.3104 0.7500; neighbours 4 N at 1.89 Å
Ge ×8 at 0.2351 0.4859 0.5556; neighbours 2 N at 1.87–1.91 Å, 4 Cr at 2.64–2.74 Å
N ×8 at 0.0415 0.1575 0.6088; neighbours 4 Cr at 1.89–1.93 Å
N ×8 at 0.1711 0.7226 0.6445; neighbours 1 Ge at 1.87 Å, 3 Cr at 1.96–1.97 Å
N ×8 at 0.8929 0.5448 0.6264; neighbours 3 Cr at 1.90–2.00 Å, 1 Ge at 1.91 Å
Volume 143.4 Å³ per formula unit, formation energy -0.013 eV/atom